# CsMg14Ce polymorphs (computed, from a machine-learned potential, ±7 meV/atom)

1) Amm2, 410.8 Å³ per formula unit, energy above the lowest 0 meV/atom
   Cs: 12 Mg at 3.28–4.15 Å, 3 Ce at 3.37–5.57 Å
   Ce: 12 Mg at 3.26–3.95 Å, 3 Cs at 3.37–5.57 Å
   Mg: 6 to 12 Mg at 3.06–3.43 Å, 0 to 2 Ce at 3.26–3.95 Å, 0 to 2 Cs at 3.28–4.15 Å
2) P-6m2, 423.1 Å³ per formula unit, energy above the lowest 0 meV/atom
   Cs: 18 Mg at 3.40–4.74 Å, 2 Ce at 5.30 Å
   Ce: 12 Mg at 3.27–3.40 Å, 2 Cs at 5.30 Å
   Mg: 8 to 12 Mg at 3.16–3.50 Å, 0 to 2 Ce at 3.27–3.40 Å, 0 to 3 Cs at 3.40–4.74 Å

* * *

# Ce3Cu polymorphs (±3 kJ/mol)

1) P-4m2, 99.7 Å³ per formula unit, energy above the lowest 40.9 kJ/mol
   Ce: 14 Ce at 3.04–4.87 Å, 4 Cu at 3.04–3.63 Å
   Ce: 14 Ce at 3.04–4.87 Å, 4 Cu at 3.20 Å
   Cu: 12 Ce at 3.04–3.63 Å

2) Cm, 105.6 Å³ per formula unit, energy above the lowest 0.0 kJ/mol
   Ce: 3 Cu at 2.97–3.73 Å, 13 Ce at 3.26–4.79 Å
   Ce: 4 Cu at 3.02–3.60 Å, 14 Ce at 3.26–4.79 Å
   Cu: 10 Ce at 2.97–3.73 Å

* * *

# CeCuSi polymorphs (±7 meV/atom)

A) P-6m2, 60.0 Å³ per formula unit, energy above the lowest 15 meV/atom
   Ce: 6 Si at 3.14 Å, 6 Cu at 3.14 Å, 8 Ce at 4.09–4.11 Å
   Cu: 3 Si at 2.37 Å, 6 Ce at 3.14 Å
   Si: 3 Cu at 2.37 Å, 6 Ce at 3.14 Å

B) P6_3/mmc, 60.0 Å³ per formula unit, energy above the lowest 0 meV/atom
   Ce: 6 Cu at 3.12 Å, 6 Si at 3.12 Å, 8 Ce at 3.97–4.18 Å
   Cu: 3 Si at 2.41 Å, 6 Ce at 3.12 Å
   Si: 3 Cu at 2.41 Å, 6 Ce at 3.12 Å

* * *

# Relaxed crystal structures (±5 kJ/mol per atom)

CuCe2N2O2
Space group I4/mmm (No. 139), 14 atoms in the conventional cell
Cell: a = 3.892 Å, c = 11.860 Å
Ce ×4 at 0.0000 0.0000 0.6522; neighbours 4 N at 2.27 Å, 4 O at 2.65 Å
Cu ×2 at 0.5000 0.5000 0.5000; neighbours 4 O at 1.95 Å
N ×4 at 0.0000 0.5000 0.7500; neighbours 4 Ce at 2.27 Å
O ×4 at 0.5000 0.0000 0.0000; neighbours 2 Cu at 1.95 Å, 4 Ce at 2.65 Å
Volume 89.8 Å³ per formula unit, formation energy -1210 kJ/mol

La5CoPb3
Space group P6_3/mcm (No. 193), 18 atoms in the conventional cell
Cell: a = 9.563 Å, c = 6.991 Å
La ×6 at 0.7618 0.0000 0.7500; neighbours 2 Co at 2.87 Å, 5 Pb at 3.34–3.83 Å, 10 La at 3.95–4.17 Å
La ×4 at 0.3333 0.6667 0.0000; neighbours 6 Pb at 3.40 Å, 8 La at 3.50–4.12 Å
Co ×2 at 0.0000 0.0000 0.0000; neighbours 6 La at 2.87 Å
Pb ×6 at 0.4015 0.0000 0.7500; neighbours 9 La at 3.34–3.83 Å
Volume 276.8 Å³ per formula unit, formation energy -531 kJ/mol

BaIBr
Space group Pnma (No. 62), 12 atoms in the conventional cell
Cell: a = 8.638 Å, b = 5.028 Å, c = 9.992 Å
Ba ×4 at 0.2303 0.2500 0.3748; neighbours 4 Br at 3.25–3.28 Å, 5 I at 3.61–3.68 Å
I ×4 at 0.9714 0.2500 0.8306; neighbours 5 Ba at 3.61–3.68 Å
Br ×4 at 0.3566 0.2500 0.0661; neighbours 4 Ba at 3.25–3.28 Å
Volume 108.5 Å³ per formula unit, formation energy -691 kJ/mol

Ba2TiOF6
Space group Cc (No. 9), 40 atoms in the conventional cell
Cell: a = 11.344 Å, b = 9.224 Å, c = 7.209 Å, β = 126.73 °
Ba ×4 at 0.2025 0.3789 0.1568; neighbours 10 F at 2.64–3.00 Å
Ba ×4 at 0.0011 0.1714 0.5022; neighbours 9 F at 2.57–2.99 Å, 2 O at 2.89–3.16 Å
Ti ×4 at 0.8261 0.5073 0.0839; neighbours 2 O at 1.70–2.10 Å, 4 F at 1.89–1.95 Å
O ×4 at 0.8296 0.4345 0.3629; neighbours 2 Ti at 1.70–2.10 Å, 2 Ba at 2.89–3.16 Å
F ×4 at 0.3863 0.5422 0.1080; neighbours 4 Ba at 2.60–2.76 Å
F ×4 at 0.0150 0.5872 0.7656; neighbours 1 Ti at 1.93 Å, 3 Ba at 2.69–3.00 Å
F ×4 at 0.7248 0.3309 0.9461; neighbours 1 Ti at 1.89 Å, 2 Ba at 2.74–2.80 Å
F ×4 at 0.9215 0.3176 0.7668; neighbours 1 Ti at 1.95 Å, 3 Ba at 2.77–2.89 Å
F ×4 at 0.6435 0.5946 0.9798; neighbours 1 Ti at 1.91 Å, 3 Ba at 2.82–2.99 Å
F ×4 at 0.2006 0.6460 0.2849; neighbours 4 Ba at 2.57–2.78 Å
Volume 151.1 Å³ per formula unit, formation energy -3810 kJ/mol

Pm2RhNi
Space group Fm-3m (No. 225), 16 atoms in the conventional cell
Cell: a = 6.893 Å
Pm ×8 at 0.7500 0.2500 0.2500; neighbours 4 Ni at 2.98 Å, 4 Rh at 2.98 Å, 18 Pm at 3.45–4.87 Å
Ni ×4 at 0.5000 0.0000 0.5000; neighbours 8 Pm at 2.98 Å
Rh ×4 at 0.5000 0.5000 0.5000; neighbours 8 Pm at 2.98 Å
Volume 81.9 Å³ per formula unit, formation energy -200 kJ/mol

Gd3AsO7
Space group Cmcm (No. 63), 44 atoms in the conventional cell
Cell: a = 7.314 Å, b = 10.376 Å, c = 7.350 Å
Gd ×8 at 0.7331 0.7686 0.2500; neighbours 7 O at 2.20–2.50 Å
Gd ×4 at 0.0000 0.0000 0.0000; neighbours 8 O at 2.28–2.65 Å
As ×4 at 0.5000 0.0000 0.5000; neighbours 6 O at 1.82–1.92 Å
O ×4 at 0.0000 0.5553 0.7500; neighbours 2 As at 1.92 Å, 2 Gd at 2.50 Å
O ×4 at 0.0000 0.8656 0.7500; neighbours 4 Gd at 2.20–2.31 Å
O ×16 at 0.6810 0.8808 0.5284; neighbours 1 As at 1.82 Å, 3 Gd at 2.33–2.65 Å
O ×4 at 0.0000 0.8702 0.2500; neighbours 4 Gd at 2.22–2.28 Å
Volume 139.5 Å³ per formula unit, formation energy -3366 kJ/mol

Na10Sc7NbSi6S6O48
Space group P1 (No. 1), 234 atoms in the conventional cell
Cell: a = 8.913 Å, b = 15.418 Å, c = 22.342 Å, α = 90.33 °, β = 90.28 °, γ = 90.13 °
Na: neighbours 4 to 8 O at 2.21–3.04 Å
Sc: neighbours 6 O at 1.90–2.34 Å
Nb: neighbours 6 O at 1.82–2.24 Å
Si: neighbours 4 O at 1.58–1.71 Å
S: neighbours 4 O at 1.44–1.51 Å
O: neighbours 0 to 1 Si at 1.58–1.71 Å, 0 to 1 Sc at 1.90–2.34 Å, 0 to 3 Na at 2.21–3.04 Å, 0 to 1 S at 1.44–1.51 Å, 0 to 1 Nb at 1.82–2.24 Å
Volume 1023.4 Å³ per formula unit, formation energy -20408 kJ/mol

CeAg2Ge2
Space group I4/mmm (No. 139), 10 atoms in the conventional cell
Cell: a = 4.280 Å, c = 10.899 Å
Ce ×2 at 0.5000 0.5000 0.5000; neighbours 8 Ge at 3.26 Å, 8 Ag at 3.46 Å, 4 Ce at 4.28 Å
Ag ×4 at 0.5000 0.0000 0.7500; neighbours 4 Ge at 2.62 Å, 4 Ag at 3.03 Å, 4 Ce at 3.46 Å
Ge ×4 at 0.0000 0.0000 0.6115; neighbours 1 Ge at 2.43 Å, 4 Ag at 2.62 Å, 4 Ce at 3.26 Å
Volume 99.8 Å³ per formula unit, formation energy -237 kJ/mol